Crystal structures (calculated, ±0.7 kcal/mol per atom)

Rb2NaTmCl6
Space group Fm-3m (No. 225), 40 atoms in the conventional cell
Cell: a = 10.485 Å
Rb ×8 at 0.7500 0.7500 0.2500; neighbours 12 Cl at 3.71 Å
Na ×4 at 0.5000 0.5000 0.0000; neighbours 6 Cl at 2.67 Å
Tm ×4 at 0.0000 0.0000 0.5000; neighbours 6 Cl at 2.57 Å
Cl ×24 at 0.7455 0.0000 0.0000; neighbours 1 Tm at 2.57 Å, 1 Na at 2.67 Å, 4 Rb at 3.71 Å
Volume 288.1 Å³ per formula unit, formation energy -562 kcal/mol
Same arrangement of atoms: K2LiYBr6, K2NaGaCl6, Ba2YbUO6, Ba2YTaO6

---

Rb2CoSe2
Space group Ibam (No. 72), 20 atoms in the conventional cell
Cell: a = 7.092 Å, b = 13.539 Å, c = 6.460 Å
Rb ×8 at 0.8330 0.8538 0.5000; neighbours 6 Se at 3.44–3.70 Å
Co ×4 at 0.0000 0.5000 0.2500; neighbours 4 Se at 2.47 Å
Se ×8 at 0.3191 0.9000 0.5000; neighbours 2 Co at 2.47 Å, 6 Rb at 3.44–3.70 Å
Volume 155.1 Å³ per formula unit, formation energy -114 kcal/mol

---

Na5ReO6
Space group C2/m (No. 12), 24 atoms in the conventional cell
Cell: a = 5.632 Å, b = 9.657 Å, c = 5.555 Å, β = 110.66 °
Na ×4 at 0.5000 0.8335 0.0000; neighbours 6 O at 2.31–2.36 Å
Na ×4 at 0.5000 0.6728 0.5000; neighbours 6 O at 2.31–2.59 Å
Na ×2 at 0.5000 0.0000 0.5000; neighbours 6 O at 2.27–2.73 Å
Re ×2 at 0.0000 0.0000 0.0000; neighbours 6 O at 1.87–1.90 Å
O ×4 at 0.7969 0.0000 0.2037; neighbours 1 Re at 1.87 Å, 5 Na at 2.31–2.73 Å
O ×8 at 0.7912 0.8614 0.7861; neighbours 1 Re at 1.90 Å, 5 Na at 2.27–2.59 Å
Volume 141.3 Å³ per formula unit, formation energy -520 kcal/mol